Polymorphs of Rb2KGaF6 (calculated, machine-learned potential, ±6 kJ/mol)

a) I4/m, 162.9 Å³ per formula unit, relative energy 0.0 kJ/mol; a = 13.599 Å, c = 8.808 Å
   K: 6 to 7 F at 2.45–2.84 Å
   Rb: 11 to 12 F at 2.75–3.27 Å
   Ga: 6 F at 1.86–1.90 Å
   F: 1 Ga at 1.86–1.90 Å, 2 to 4 Rb at 2.75–3.27 Å, 1 to 2 K at 2.45–2.84 Å
b) Fm-3m, 166.4 Å³ per formula unit, relative energy 3.0 kJ/mol; a = 8.732 Å
   K: 6 F at 2.48 Å
   Rb: 12 F at 3.10 Å
   Ga: 6 F at 1.88 Å
   F: 1 Ga at 1.88 Å, 1 K at 2.48 Å, 4 Rb at 3.10 Å

* * *

Polymorphs of Rb2LiNb2Te2O12 (±7 meV/atom)

a) P1, 279.8 Å³ per formula unit, relative energy 2 meV/atom; a = 7.327 Å, b = 7.334 Å, c = 7.341 Å, α = 90.2 °, β = 119.8 °, γ = 119.9 °
   Rb: 9 to 11 O at 2.81–3.72 Å
   Li: 2 O at 1.85 Å
   Nb: 6 O at 1.85–2.11 Å
   Te: 6 O at 1.90–2.02 Å
   O: 0 to 2 Te at 1.90–2.02 Å, 1 to 2 Rb at 2.81–3.72 Å, 0 to 1 Li at 1.85 Å, 0 to 2 Nb at 1.85–2.11 Å

b) P1, 282.3 Å³ per formula unit, relative energy 2 meV/atom; a = 7.313 Å, b = 7.322 Å, c = 7.367 Å, α = 60.3 °, β = 61.0 °, γ = 60.3 °
   Rb: 10 to 13 O at 2.74–3.76 Å
   Li: 3 O at 1.94–1.97 Å
   Nb: 6 O at 1.80–2.24 Å
   Te: 6 O at 1.91–2.02 Å
   O: 0 to 2 Te at 1.91–2.02 Å, 1 to 3 Rb at 2.74–3.76 Å, 0 to 2 Nb at 1.80–2.24 Å, 0 to 1 Li at 1.94–1.97 Å

c) P1, 281.3 Å³ per formula unit, relative energy 0 meV/atom; a = 7.283 Å, b = 7.319 Å, c = 7.353 Å, α = 60.3 °, β = 61.3 °, γ = 60.3 °
   Rb: 11 to 12 O at 2.80–3.76 Å
   Li: 3 O at 1.85–2.26 Å
   Nb: 6 O at 1.83–2.14 Å
   Te: 6 O at 1.89–2.12 Å
   O: 0 to 2 Te at 1.89–2.12 Å, 1 to 2 Rb at 2.80–3.76 Å, 0 to 2 Nb at 1.83–2.14 Å, 0 to 1 Li at 1.85–2.26 Å

* * *

Polymorphs of Rb2LiNd2W4O16 (±16 kJ/mol)

a) P1, 337.0 Å³ per formula unit, relative energy 71.4 kJ/mol
   Rb: 12 to 13 O at 2.80–3.68 Å
   Li: 4 O at 1.79–1.90 Å
   Nd: 8 O at 2.28–3.25 Å
   W: 6 O at 1.79–2.23 Å
   O: 1 to 2 W at 1.79–2.23 Å, 0 to 2 Nd at 2.28–3.25 Å, 1 to 2 Rb at 2.80–3.68 Å, 0 to 1 Li at 1.79–1.90 Å

b) P1, 335.6 Å³ per formula unit, relative energy 43.2 kJ/mol
   Rb: 12 to 13 O at 2.78–3.71 Å
   Li: 6 O at 1.77–2.47 Å
   Nd: 8 O at 2.29–2.86 Å
   W: 6 O at 1.77–2.31 Å
   O: 1 to 2 W at 1.77–2.31 Å, 0 to 2 Nd at 2.29–2.86 Å, 0 to 1 Li at 1.77–2.47 Å, 1 to 2 Rb at 2.78–3.71 Å

c) P1, 333.9 Å³ per formula unit, relative energy 24.2 kJ/mol
   Rb: 12 to 13 O at 2.67–3.73 Å
   Li: 4 O at 1.79–2.12 Å
   Nd: 8 O at 2.31–2.81 Å
   W: 6 O at 1.78–2.18 Å
   O: 1 to 2 W at 1.78–2.18 Å, 0 to 2 Nd at 2.31–2.81 Å, 1 to 2 Rb at 2.67–3.73 Å, 0 to 1 Li at 1.79–2.12 Å

d) P1, 330.6 Å³ per formula unit, relative energy 15.2 kJ/mol
   Rb: 12 to 13 O at 2.72–3.70 Å
   Li: 5 O at 1.89–2.42 Å
   Nd: 8 O at 2.28–2.79 Å
   W: 6 O at 1.78–2.21 Å
   O: 1 to 2 W at 1.78–2.21 Å, 0 to 2 Nd at 2.28–2.79 Å, 1 to 2 Rb at 2.72–3.70 Å, 0 to 1 Li at 1.89–2.42 Å

e) P1, 330.9 Å³ per formula unit, relative energy 0.0 kJ/mol
   Rb: 12 to 13 O at 2.78–3.62 Å
   Li: 4 O at 1.88–2.19 Å
   Nd: 8 O at 2.28–3.00 Å
   W: 6 O at 1.78–2.24 Å
   O: 1 to 2 W at 1.78–2.24 Å, 0 to 2 Nd at 2.28–3.00 Å, 1 to 2 Rb at 2.78–3.62 Å, 0 to 1 Li at 1.88–2.19 Å